Mixtures of solids and their lowest-energy products at 0 K (calculated, machine-learned potential)

MnO + Cd: no products of lower energy found
2 RhF3 + 3 Cd -> 2 Rh + 3 CdF2   -8.79 ± 0.2 eV
SnI2 + FeI2: no products of lower energy found
TiSe2 + Zr -> TiSe + ZrSe   -2.12 ± 0.15 eV
Dy2Se3 + PbSe: no products of lower energy found
TbCl3 + Cd: no products of lower energy found
3 GeI4 + 4 Lu -> 3 Ge + 4 LuI3   -18.15 ± 0.4 eV
Cs2S + PbS: no products of lower energy found


Isostructural TMnO4, T = K, Rb and Cs, Pnma (No. 62) (±3 kJ/mol per atom)

| compound | a (Å) | b (Å) | c (Å) | T–O distance (Å) | energy of formation (kJ/mol) |
| --- | --- | --- | --- | --- | --- |
| KMnO4 | 8.988 | 5.608 | 7.327 | 2.74 | -834 |
| RbMnO4 | 9.422 | 5.604 | 7.558 | 2.93 | -846 |
| CsMnO4 | 9.968 | 5.649 | 7.886 | 3.06 | -862 |


Li4Mn2P3O12 polymorphs (±14 kJ/mol)

1) P-1, 233.8 Å³ per formula unit, relative energy 7.0 kJ/mol; a = 8.207 Å, b = 8.314 Å, c = 9.091 Å, α = 63.1 °, β = 89.0 °, γ = 61.0 °
   Li: 3 to 4 O at 1.86–2.09 Å
   Mn: 6 O at 1.90–2.27 Å
   P: 4 O at 1.49–1.59 Å
   O: 1 P at 1.49–1.59 Å, 0 to 2 Li at 1.86–2.09 Å, 1 Mn at 1.90–2.27 Å

2) P2_1/c, 223.1 Å³ per formula unit, relative energy 0.0 kJ/mol; a = 8.366 Å, b = 8.708 Å, c = 14.584 Å, β = 122.9 °
   Li: 4 to 5 O at 1.92–2.26 Å
   Mn: 6 O at 1.90–2.52 Å
   P: 4 O at 1.50–1.57 Å
   O: 1 P at 1.50–1.57 Å, 0 to 2 Li at 1.92–2.26 Å, 1 Mn at 1.90–2.52 Å

3) P2_1/c, 229.7 Å³ per formula unit, relative energy 25.7 kJ/mol; a = 8.634 Å, b = 8.567 Å, c = 14.886 Å, β = 123.4 °
   Li: 4 to 5 O at 1.89–2.26 Å
   Mn: 6 O at 1.92–2.58 Å
   P: 4 O at 1.49–1.58 Å
   O: 1 P at 1.49–1.58 Å, 0 to 3 Li at 1.89–2.26 Å, 1 Mn at 1.92–2.58 Å

4) P-1, 226.6 Å³ per formula unit, relative energy 8.4 kJ/mol; a = 8.255 Å, b = 8.300 Å, c = 8.853 Å, α = 62.1 °, β = 89.3 °, γ = 61.4 °
   Li: 4 to 5 O at 1.89–2.29 Å
   Mn: 6 O at 1.89–2.27 Å
   P: 4 O at 1.51–1.57 Å
   O: 1 P at 1.51–1.57 Å, 1 to 2 Li at 1.89–2.29 Å, 1 Mn at 1.89–2.27 Å